Crystal structures (computed, ±5 kJ/mol per atom)

Ti4Co
Space group P-1 (No. 2), 10 atoms in the conventional cell
Cell: a = 5.184 Å, b = 5.310 Å, c = 6.776 Å, α = 80.20 °, β = 72.88 °, γ = 62.00 °
Ti ×2 at 0.3023 0.8651 0.2621
Ti ×2 at 0.7306 0.3219 0.3077
Ti ×2 at 0.2415 0.4508 0.1008
Ti ×2 at 0.2255 0.2411 0.5331
Co ×2 at 0.7516 0.9362 0.1043
Volume 78.6 Å³ per formula unit, formation energy -48 kJ/mol

Ti2SiC
Space group P6_3/mmc (No. 194), 8 atoms in the conventional cell
Cell: a = 3.039 Å, c = 12.773 Å
Ti ×4 at 0.6667 0.3333 0.9080
Si ×2 at 0.6667 0.3333 0.2500
C ×2 at 0.0000 0.0000 0.0000
Volume 51.1 Å³ per formula unit, formation energy -317 kJ/mol

MnAl6Si4O19
Space group P2_1/m (No. 11), 60 atoms in the conventional cell
Cell: a = 9.466 Å, b = 5.666 Å, c = 11.719 Å, β = 107.87 °
Mn ×2 at 0.6361 0.7500 0.3744
Al ×2 at 0.6786 0.7500 0.0954
Al ×2 at 0.9085 0.7500 0.8650
Al ×4 at 0.0655 0.4916 0.6924
Al ×4 at 0.5921 0.5022 0.8337
Si ×2 at 0.1712 0.7500 0.5337
Si ×2 at 0.4911 0.7500 0.5823
Si ×2 at 0.3238 0.7500 0.9058
Si ×2 at 0.1045 0.7500 0.1513
O ×2 at 0.0143 0.7500 0.0126
O ×2 at 0.5457 0.7500 0.1747
O ×2 at 0.4629 0.7500 0.8529
O ×2 at 0.2815 0.7500 0.1660
O ×2 at 0.6274 0.7500 0.5232
O ×2 at 0.3273 0.7500 0.4909
O ×2 at 0.7180 0.7500 0.8455
O ×2 at 0.1667 0.7500 0.8055
O ×2 at 0.0499 0.7500 0.3977
O ×2 at 0.0173 0.7500 0.5984
O ×2 at 0.8406 0.7500 0.2092
O ×4 at 0.2171 0.4878 0.6124
O ×4 at 0.3421 0.5135 0.9883
O ×4 at 0.9287 0.4936 0.7864
O ×4 at 0.5107 0.5109 0.6676
Volume 299.1 Å³ per formula unit, formation energy -9043 kJ/mol

Lu8Te
Space group P-62m (No. 189), 9 atoms in the conventional cell
Cell: a = 8.956 Å, c = 3.675 Å
Lu ×3 at 0.7232 0.7232 0.0000
Lu ×3 at 0.6143 0.0000 0.5000
Lu ×2 at 0.3333 0.6667 0.0000
Te ×1 at 0.0000 0.0000 0.5000
Volume 255.2 Å³ per formula unit, formation energy -286 kJ/mol

CaCo4O8
Space group R-3m (No. 166), 39 atoms in the conventional cell
Cell: a = 5.583 Å, c = 16.327 Å
Ca ×3 at 0.6667 0.3333 0.8333
Co ×9 at 0.8333 0.1667 0.6667
Co ×3 at 0.0000 0.0000 0.0000
O ×18 at 0.8326 0.1674 0.9399
O ×6 at 0.3333 0.6667 0.9425
Volume 146.9 Å³ per formula unit, formation energy -1901 kJ/mol

Yb2SeO2
Space group P-3m1 (No. 164), 5 atoms in the conventional cell
Cell: a = 3.750 Å, c = 6.678 Å
Yb ×2 at 0.6667 0.3333 0.7095
Se ×1 at 0.0000 0.0000 0.0000
O ×2 at 0.6667 0.3333 0.3740
Volume 81.3 Å³ per formula unit, formation energy -1533 kJ/mol